# Relaxed crystal structures (calculated, machine-learned potential, ±0.05 eV per atom)

### SmZrF7
Space group P2_1/c (No. 14), 36 atoms in the conventional cell
Cell: a = 9.123 Å, b = 5.709 Å, c = 12.274 Å, β = 117.99 °
Sm ×4; neighbours 8 F at 2.24–2.39 Å
Zr ×4; neighbours 6 F at 2.00 Å
F ×4; neighbours 1 Zr at 2.00 Å, 1 Sm at 2.39 Å
F ×4; neighbours 1 Zr at 2.02 Å, 1 Sm at 2.34 Å
F ×4; neighbours 1 Zr at 2.00 Å, 1 Sm at 2.35 Å
F ×4; neighbours 1 Zr at 2.00 Å, 1 Sm at 2.39 Å
F ×4; neighbours 1 Zr at 2.00 Å, 1 Sm at 2.34 Å
F ×4; neighbours 1 Zr at 2.01 Å, 1 Sm at 2.31 Å
F ×4; neighbours 2 Sm at 2.24–2.26 Å
Volume 141.1 Å³ per formula unit, formation energy -37.27 eV per formula unit

### Pr5Tl3
Space group I4/mcm (No. 140), 32 atoms in the conventional cell
Cell: a = 12.537 Å, c = 6.098 Å
Pr ×16; neighbours 6 Tl at 3.27–3.52 Å, 9 Pr at 3.44–4.19 Å
Pr ×4; neighbours 10 Pr at 3.05–3.97 Å, 4 Tl at 3.24 Å
Tl ×8; neighbours 10 Pr at 3.24–3.52 Å
Tl ×4; neighbours 2 Tl at 3.05 Å, 8 Pr at 3.33 Å
Volume 239.6 Å³ per formula unit, formation energy -4.05 eV per formula unit

### ZnCoO3
Space group C2/c (No. 15), 40 atoms in the conventional cell
Cell: a = 9.433 Å, b = 8.501 Å, c = 5.021 Å, β = 97.52 °
Zn ×8; neighbours 4 O at 1.92–2.00 Å
Co ×4; neighbours 6 O at 1.81–1.92 Å
Co ×4; neighbours 6 O at 1.79–1.93 Å
O ×8; neighbours 3 Co at 1.92 Å, 1 Zn at 2.00 Å
O ×8; neighbours 2 Co at 1.81–1.87 Å, 1 Zn at 1.92 Å
O ×8; neighbours 1 Co at 1.79 Å, 2 Zn at 1.92–1.94 Å
Volume 49.9 Å³ per formula unit, formation energy -6.26 eV per formula unit